## Relaxed crystal structures (computed, from a machine-learned potential, ±4 kJ/mol per atom)

ThP2O9
Space group Pbca (No. 61), 96 atoms in the conventional cell
Cell: a = 7.496 Å, b = 9.752 Å, c = 20.253 Å
Th ×8 at 0.4826 0.3630 0.8732
P ×8 at 0.2235 0.0943 0.5264
P ×8 at 0.0709 0.5178 0.7957
O ×8 at 0.1334 0.2061 0.5652
O ×8 at 0.3675 0.0203 0.5646
O ×8 at 0.0791 0.9703 0.5162
O ×8 at 0.2862 0.1428 0.4597
O ×8 at 0.8746 0.4775 0.8332
O ×8 at 0.2092 0.4353 0.8306
O ×8 at 0.0430 0.4834 0.7246
O ×8 at 0.0726 0.6688 0.8109
O ×8 at 0.3315 0.3461 0.6707
Volume 185.1 Å³ per formula unit, formation energy −2759 kJ/mol

TiP4O12
Space group C2/c (No. 15), 68 atoms in the conventional cell
Cell: a = 11.688 Å, b = 8.227 Å, c = 9.894 Å, β = 119.47 °
Ti ×4 at 0.5000 0.5501 0.2500
P ×8 at 0.6982 0.9875 0.1972
P ×8 at 0.0025 0.2587 0.9740
O ×8 at 0.7896 0.5939 0.6666
O ×8 at 0.9704 0.7859 0.5982
O ×8 at 0.8865 0.3494 0.8366
O ×8 at 0.6161 0.8885 0.0378
O ×8 at 0.8206 0.0389 0.1933
O ×8 at 0.5407 0.6216 0.9066
Volume 207.1 Å³ per formula unit, formation energy −4136 kJ/mol

TiP3O9
Space group Cc (No. 9), 156 atoms in the conventional cell
Cell: a = 13.290 Å, b = 19.309 Å, c = 9.519 Å, β = 127.26 °
Ti ×4 at 0.6689 0.5793 0.1730
Ti ×4 at 0.1669 0.5890 0.6719
Ti ×4 at 0.6905 0.7447 0.7122
P ×4 at 0.0203 0.5275 0.8324
P ×4 at 0.3079 0.9681 0.4957
P ×4 at 0.9049 0.9776 0.8986
P ×4 at 0.5398 0.6973 0.8728
P ×4 at 0.5388 0.6369 0.3631
P ×4 at 0.4472 0.8574 0.4698
P ×4 at 0.3285 0.6361 0.5276
P ×4 at 0.3201 0.6974 0.0248
P ×4 at 0.9151 0.6889 0.4173
O ×4 at 0.5215 0.5140 0.0434
O ×4 at 0.2749 0.9969 0.3281
O ×4 at 0.7022 0.5585 0.9930
O ×4 at 0.5678 0.6652 0.0349
O ×4 at 0.6347 0.6058 0.3493
O ×4 at 0.8280 0.6349 0.2902
O ×4 at 0.1148 0.5372 0.7977
O ×4 at 0.3020 0.5179 0.7464
O ×4 at 0.0404 0.5304 0.4482
O ×4 at 0.2995 0.6408 0.9046
O ×4 at 0.0363 0.6670 0.5849
O ×4 at 0.2242 0.6344 0.5442
O ×4 at 0.8303 0.6743 0.8133
O ×4 at 0.5842 0.6694 0.5332
O ×4 at 0.8159 0.8134 0.9008
O ×4 at 0.5449 0.8108 0.6112
O ×4 at 0.6498 0.7191 0.8806
O ×4 at 0.7215 0.7911 0.5495
O ×4 at 0.8845 0.5239 0.6483
O ×4 at 0.4142 0.9104 0.5633
O ×4 at 0.0123 0.5986 0.9059
O ×4 at 0.9354 0.9196 0.8130
O ×4 at 0.4589 0.6447 0.7151
O ×4 at 0.4554 0.6914 0.2104
O ×4 at 0.8353 0.7313 0.4590
O ×4 at 0.4420 0.7591 0.8134
O ×4 at 0.8471 0.9389 0.9814
Volume 162.0 Å³ per formula unit, formation energy −3289 kJ/mol

TiP2O7
Space group P2_1/c (No. 14), 40 atoms in the conventional cell
Cell: a = 7.079 Å, b = 8.095 Å, c = 9.334 Å, β = 109.60 °
Ti ×4 at 0.7811 0.5087 0.7437
P ×4 at 0.5801 0.7640 0.9425
P ×4 at 0.8194 0.1975 0.5485
O ×4 at 0.4885 0.9104 0.8432
O ×4 at 0.6931 0.6465 0.8758
O ×4 at 0.5966 0.1552 0.5385
O ×4 at 0.8327 0.3260 0.8923
O ×4 at 0.7124 0.6842 0.5998
O ×4 at 0.8595 0.3743 0.6036
O ×4 at 0.0507 0.5772 0.8356
Volume 126.0 Å³ per formula unit, formation energy −2646 kJ/mol

TiP2O7
Space group P2_1 (No. 4), 20 atoms in the conventional cell
Cell: a = 4.817 Å, b = 7.931 Å, c = 6.969 Å, β = 106.18 °
Ti ×2 at 0.7847 0.5482 0.7697
P ×2 at 0.6088 0.8649 0.9955
P ×2 at 0.7649 0.2878 0.3891
O ×2 at 0.9689 0.7349 0.6688
O ×2 at 0.8435 0.3942 0.5761
O ×2 at 0.8474 0.9943 0.0475
O ×2 at 0.7207 0.6887 0.9810
O ×2 at 0.5830 0.3710 0.8657
O ×2 at 0.4267 0.6387 0.5987
O ×2 at 0.4166 0.9133 0.7774
Volume 127.8 Å³ per formula unit, formation energy −2646 kJ/mol

TiP2O10
Space group P1 (No. 1), 52 atoms in the conventional cell
Cell: a = 5.091 Å, b = 6.287 Å, c = 23.398 Å, α = 92.89 °, β = 93.53 °, γ = 91.23 °
Ti ×1 at 0.2468 0.2415 0.0635
Ti ×1 at 0.7484 0.7184 0.9387
Ti ×1 at 0.7468 0.2706 0.5604
Ti ×1 at 0.2560 0.7443 0.4371
P ×1 at 0.2809 0.7400 0.0304
P ×1 at 0.7143 0.2203 0.9718
P ×1 at 0.2026 0.7151 0.8438
P ×1 at 0.7960 0.2878 0.1589
P ×1 at 0.2158 0.2459 0.4693
P ×1 at 0.7869 0.7694 0.5283
P ×1 at 0.7152 0.7510 0.3435
P ×1 at 0.2905 0.2792 0.6550
O ×1 at 0.2351 0.5463 0.0650
O ×1 at 0.7201 0.0205 0.9325
O ×1 at 0.5479 0.7261 0.0039
O ×1 at 0.4476 0.2345 0.9984
O ×1 at 0.2752 0.9396 0.0698
O ×1 at 0.7597 0.4137 0.9370
O ×1 at 0.0656 0.7505 0.9818
O ×1 at 0.9299 0.2107 0.0204
O ×1 at 0.4168 0.6875 0.8885
O ×1 at 0.5771 0.2746 0.1140
O ×1 at 0.9336 0.7085 0.8653
O ×1 at 0.0607 0.2538 0.1368
O ×1 at 0.7593 0.3314 0.2190
O ×1 at 0.2470 0.7421 0.7842
O ×1 at 0.7986 0.7255 0.1281
O ×1 at 0.1972 0.1471 0.8739
O ×1 at 0.2133 0.0467 0.4297
O ×1 at 0.7273 0.5745 0.5615
O ×1 at 0.0549 0.7492 0.5024
O ×1 at 0.9478 0.2665 0.4952
O ×1 at 0.7887 0.9687 0.5679
O ×1 at 0.2756 0.4410 0.4361
O ×1 at 0.5739 0.7876 0.4793
O ×1 at 0.4290 0.2280 0.5183
O ×1 at 0.9240 0.6977 0.3871
O ×1 at 0.0796 0.3161 0.6103
O ×1 at 0.4436 0.7443 0.3638
O ×1 at 0.5606 0.2735 0.6339
O ×1 at 0.2421 0.2510 0.7143
O ×1 at 0.7673 0.8048 0.2860
O ×1 at 0.2491 0.6767 0.2173
O ×1 at 0.7606 0.1344 0.7781
O ×1 at 0.7201 0.8529 0.1628
O ×1 at 0.2901 0.2583 0.8394
O ×1 at 0.3516 0.2479 0.3085
O ×1 at 0.6339 0.7729 0.6887
O ×1 at 0.4187 0.7531 0.6641
O ×1 at 0.5658 0.2651 0.3336
O ×1 at 0.7666 0.3266 0.7808
O ×1 at 0.2442 0.8685 0.2218
Volume 186.6 Å³ per formula unit, formation energy −2465 kJ/mol

Ti3P3O13
Space group P2_1/m (No. 11), 38 atoms in the conventional cell
Cell: a = 7.571 Å, b = 6.325 Å, c = 10.210 Å, β = 98.56 °
Ti ×2 at 0.8564 0.7500 0.1885
Ti ×2 at 0.2890 0.7500 0.4422
Ti ×2 at 0.5000 0.0000 0.0000
P ×2 at 0.7201 0.7500 0.4836
P ×2 at 0.2352 0.7500 0.7675
P ×2 at 0.8033 0.2500 0.8778
O ×2 at 0.8420 0.2500 0.7312
O ×4 at 0.2527 0.0512 0.4324
O ×2 at 0.2862 0.7500 0.6250
O ×4 at 0.7009 0.0531 0.9048
O ×2 at 0.1601 0.2500 0.6208
O ×2 at 0.3626 0.2500 0.8980
O ×2 at 0.5185 0.7500 0.4159
O ×4 at 0.1296 0.5539 0.7884
O ×2 at 0.9971 0.2500 0.9487
O ×2 at 0.5899 0.2500 0.1313
Volume 241.7 Å³ per formula unit, formation energy −5198 kJ/mol

Ti3P4O14
Space group P2_1/c (No. 14), 42 atoms in the conventional cell
Cell: a = 7.252 Å, b = 7.804 Å, c = 9.466 Å, β = 111.07 °
Ti ×4 at 0.3084 0.6287 0.9704
Ti ×2 at 0.5000 0.5000 0.5000
P ×4 at 0.6244 0.7111 0.8050
P ×4 at 0.9058 0.0550 0.2950
O ×4 at 0.2194 0.6299 0.3588
O ×4 at 0.4937 0.7196 0.6365
O ×4 at 0.4562 0.0786 0.6095
O ×4 at 0.3413 0.3782 0.6159
O ×4 at 0.8226 0.8650 0.2990
O ×4 at 0.8815 0.1568 0.4216
O ×4 at 0.8799 0.5193 0.1823
Volume 249.9 Å³ per formula unit, formation energy −5453 kJ/mol